## Crystal structures (computed, ±0.05 eV per atom)

### Dy4MnS7
Space group Cm (No. 8), 24 atoms in the conventional cell
Cell: a = 12.515 Å, b = 3.789 Å, c = 11.384 Å, β = 105.36 °
Dy ×2 at 0.3074 0.0000 0.2054; neighbours 8 S at 2.70–3.56 Å
Dy ×2 at 0.1935 0.5000 0.8012; neighbours 8 S at 2.69–3.65 Å
Dy ×2 at 0.0006 0.0000 0.0056; neighbours 6 S at 2.64–2.71 Å
Dy ×2 at 0.3860 0.5000 0.5674; neighbours 6 S at 2.65–2.76 Å
Mn ×2 at 0.1153 0.0000 0.4226; neighbours 6 S at 2.53–2.65 Å
S ×2 at 0.2571 0.0000 0.6412; neighbours 1 Mn at 2.65 Å, 4 Dy at 2.76–2.88 Å
S ×2 at 0.2325 0.5000 0.3519; neighbours 2 Mn at 2.65 Å, 3 Dy at 2.69–2.84 Å
S ×2 at 0.1618 0.5000 0.0509; neighbours 5 Dy at 2.71–2.97 Å
S ×2 at 0.3402 0.0000 0.9485; neighbours 5 Dy at 2.71–3.06 Å
S ×2 at 0.4645 0.5000 0.2239; neighbours 1 Mn at 2.53 Å, 3 Dy at 2.64–2.70 Å
S ×2 at 0.0375 0.0000 0.7850; neighbours 4 Dy at 2.67–2.69 Å
S ×2 at 0.0036 0.5000 0.4965; neighbours 2 Mn at 2.62 Å, 4 Dy at 2.65–3.65 Å
Volume 260.3 Å³ per formula unit, formation energy -26.00 eV per formula unit

---

### H12P2N7Cl
Space group P-1 (No. 2), 44 atoms in the conventional cell
Cell: a = 5.784 Å, b = 7.281 Å, c = 11.783 Å, α = 89.29 °, β = 84.40 °, γ = 76.43 °
P ×2 at 0.1455 0.0164 0.5487; neighbours 1 H at 1.40 Å, 3 N at 1.64–1.75 Å, 1 P at 2.19 Å
P ×2 at 0.4272 0.1909 0.1589; neighbours 4 N at 1.62 Å
H ×2 at 0.1613 0.2516 0.0234; neighbours 1 N at 1.02 Å
H ×2 at 0.1280 0.4341 0.1163; neighbours 1 N at 1.02 Å
H ×2 at 0.2931 0.9154 0.1634; neighbours 1 N at 1.02 Å
H ×2 at 0.2095 0.5550 0.5932; neighbours 1 N at 1.02 Å
H ×2 at 0.1610 0.0995 0.6535; neighbours 1 P at 1.40 Å
H ×2 at 0.2706 0.2462 0.3415; neighbours 1 N at 1.02 Å
H ×2 at 0.2270 0.4208 0.7058; neighbours 1 N at 1.02 Å
H ×2 at 0.5996 0.8781 0.1564; neighbours 1 N at 1.02 Å
H ×2 at 0.1891 0.7693 0.8574; neighbours 1 N at 1.01 Å
H ×2 at 0.4175 0.3579 0.5938; neighbours 1 N at 1.01 Å
H ×2 at 0.4851 0.3742 0.3076; neighbours 1 N at 1.03 Å
H ×2 at 0.2932 0.7703 0.9854; neighbours 1 N at 1.01 Å
N ×2 at 0.1821 0.2913 0.1037; neighbours 2 H at 1.02 Å, 1 P at 1.63 Å
N ×2 at 0.0033 0.1488 0.4514; neighbours 2 P at 1.64 Å
N ×2 at 0.4405 0.9676 0.1440; neighbours 2 H at 1.02 Å, 1 P at 1.62 Å
N ×2 at 0.4174 0.2592 0.2901; neighbours 2 H at 1.02–1.03 Å, 1 P at 1.62 Å
N ×2 at 0.3261 0.4710 0.6419; neighbours 3 H at 1.01 Å
N ×2 at 0.4420 0.9409 0.4895; neighbours 1 N at 1.25 Å, 1 P at 1.75 Å
N ×2 at 0.3361 0.7504 0.9002; neighbours 2 H at 1.01 Å, 1 P at 1.62 Å
Cl ×2 at 0.9988 0.2469 0.8426
Volume 240.0 Å³ per formula unit, formation energy -6.06 eV per formula unit